# Relaxed crystal structure (calculated, machine-learned potential, ±0.03 eV/atom)

### Na7Ti11O24
Space group P1 (No. 1), 42 atoms in the conventional cell
Cell: a = 6.179 Å, b = 8.693 Å, c = 10.496 Å, α = 113.64 °, β = 105.94 °, γ = 92.24 °
Na ×1 at 0.3963 0.7885 0.3240; neighbours 4 O at 2.17–2.19 Å
Na ×1 at 0.9984 0.4993 0.9993; neighbours 6 O at 2.25–2.48 Å
Na ×1 at 0.6011 0.2083 0.6732; neighbours 4 O at 2.17–2.20 Å
Na ×1 at 0.9295 0.5363 0.3254; neighbours 4 O at 2.17 Å
Na ×1 at 0.7619 0.1198 0.0011; neighbours 4 O at 2.14–2.17 Å
Na ×1 at 0.2362 0.8795 0.0003; neighbours 4 O at 2.14–2.17 Å
Na ×1 at 0.0747 0.4674 0.6745; neighbours 4 O at 2.17–2.20 Å
Ti ×1 at 0.8167 0.8358 0.1642; neighbours 6 O at 1.87–2.07 Å
Ti ×1 at 0.9980 0.0015 0.4984; neighbours 6 O at 2.02–2.09 Å
Ti ×1 at 0.5008 0.5012 0.0090; neighbours 6 O at 1.86–2.05 Å
Ti ×1 at 0.1845 0.1698 0.8338; neighbours 6 O at 1.81–2.14 Å
Ti ×1 at 0.5059 0.5021 0.4992; neighbours 6 O at 2.01–2.07 Å
Ti ×1 at 0.3388 0.3222 0.1652; neighbours 6 O at 1.86–2.12 Å
Ti ×1 at 0.8289 0.8265 0.6523; neighbours 6 O at 1.90–2.13 Å
Ti ×1 at 0.1725 0.1669 0.3402; neighbours 6 O at 1.99–2.10 Å
Ti ×1 at 0.3394 0.8372 0.6734; neighbours 6 O at 1.86–2.13 Å
Ti ×1 at 0.6734 0.1708 0.3388; neighbours 6 O at 1.94–2.02 Å
Ti ×1 at 0.6493 0.6642 0.8361; neighbours 6 O at 1.80–2.16 Å
O ×1 at 0.4895 0.2557 0.4783; neighbours 3 Ti at 1.99–2.06 Å, 1 Na at 2.18 Å
O ×1 at 0.9805 0.2238 0.4812; neighbours 3 Ti at 1.97–2.06 Å, 1 Na at 2.18 Å
O ×1 at 0.6942 0.9432 0.3383; neighbours 3 Ti at 1.99–2.06 Å, 1 Na at 2.17 Å
O ×1 at 0.1072 0.9258 0.3192; neighbours 3 Ti at 1.94–2.04 Å, 1 Na at 2.19 Å
O ×1 at 0.9156 0.7766 0.9997; neighbours 2 Ti at 1.87–1.89 Å, 2 Na at 2.14–2.48 Å
O ×1 at 0.5075 0.7286 0.9992; neighbours 3 Ti at 2.02–2.07 Å, 1 Na at 2.17 Å
O ×1 at 0.6431 0.4626 0.8461; neighbours 2 Ti at 1.80–2.05 Å, 2 Na at 2.17–2.26 Å
O ×1 at 0.0045 0.7743 0.5218; neighbours 3 Ti at 1.90–2.13 Å, 1 Na at 2.17 Å
O ×1 at 0.7921 0.6125 0.1502; neighbours 2 Ti at 1.88–1.90 Å, 2 Na at 2.17–2.25 Å
O ×1 at 0.2037 0.3843 0.8467; neighbours 2 Ti at 1.81–2.01 Å, 2 Na at 2.17–2.26 Å
O ×1 at 0.3553 0.5362 0.1496; neighbours 2 Ti at 1.86–1.93 Å, 2 Na at 2.17–2.25 Å
O ×1 at 0.5195 0.7499 0.5222; neighbours 3 Ti at 1.92–2.10 Å, 1 Na at 2.17 Å
O ×1 at 0.0817 0.2229 1.0000; neighbours 2 Ti at 1.86–1.91 Å, 2 Na at 2.14–2.48 Å
O ×1 at 0.4898 0.2695 0.9973; neighbours 3 Ti at 1.97–2.12 Å, 1 Na at 2.17 Å
O ×1 at 0.3010 0.0562 0.6604; neighbours 3 Ti at 1.98–2.04 Å, 1 Na at 2.18 Å
O ×1 at 0.6445 0.3954 0.3380; neighbours 3 Ti at 1.97–2.09 Å, 1 Na at 2.17 Å
O ×1 at 0.8858 0.0648 0.6802; neighbours 3 Ti at 1.97–2.08 Å, 1 Na at 2.20 Å
O ×1 at 0.2140 0.3951 0.3232; neighbours 3 Ti at 1.91–2.07 Å, 1 Na at 2.18 Å
O ×1 at 0.1647 0.9100 0.8011; neighbours 3 Ti at 1.88–2.14 Å, 1 Na at 2.14 Å
O ×1 at 0.3664 0.1112 0.1967; neighbours 3 Ti at 1.96–2.10 Å, 1 Na at 2.14 Å
O ×1 at 0.6359 0.8930 0.8013; neighbours 3 Ti at 1.86–2.16 Å, 1 Na at 2.14 Å
O ×1 at 0.8403 0.0875 0.1996; neighbours 3 Ti at 1.94–2.07 Å, 1 Na at 2.14 Å
O ×1 at 0.3608 0.6067 0.6612; neighbours 3 Ti at 1.97–2.05 Å, 1 Na at 2.17 Å
O ×1 at 0.7960 0.6172 0.6801; neighbours 3 Ti at 1.97–2.07 Å, 1 Na at 2.20 Å
Volume 489.5 Å³ per formula unit, formation energy -2.941 eV/atom